## Crystal structure (computed, ±5 kJ/mol per atom)

CrFe4Sb10
Space group P2/m (No. 10), 30 atoms in the conventional cell
Cell: a = 5.835 Å, b = 3.163 Å, c = 32.883 Å, β = 90.16 °
Cr ×2 at 0.9980 0.5000 0.6022
Fe ×2 at 0.0031 0.5000 0.1971
Fe ×1 at 0.0000 0.5000 0.0000
Fe ×2 at 0.4931 0.0000 0.7046
Fe ×1 at 0.5000 0.0000 0.5000
Fe ×2 at 0.5016 0.0000 0.0985
Sb ×2 at 0.1839 0.5000 0.6773
Sb ×2 at 0.1908 0.5000 0.4728
Sb ×2 at 0.1947 0.5000 0.2671
Sb ×2 at 0.1899 0.5000 0.0701
Sb ×2 at 0.1862 0.5000 0.8733
Sb ×2 at 0.6717 0.0000 0.6334
Sb ×2 at 0.6742 0.0000 0.4284
Sb ×2 at 0.6915 0.0000 0.2249
Sb ×2 at 0.6890 0.0000 0.0283
Sb ×2 at 0.6867 0.0000 0.8315
Volume 303.4 Å³ per formula unit, formation energy -87 kJ/mol